# Numbers of F neighbours of Nd, 62 sites with F alone (computed)

neighbours  share
9           24%
6           24%
11          23%
10          15%
8           13%
other       2%